Relaxed crystal structure (calculated, from a machine-learned potential, ±0.03 eV/atom)

### Li6VO4F
Space group P1 (No. 1), 24 atoms in the conventional cell
Cell: a = 4.809 Å, b = 5.220 Å, c = 9.416 Å, α = 90.54 °, β = 90.30 °, γ = 115.12 °
Li ×1 at 0.4282 0.5965 0.2598; neighbours 4 O at 1.94–2.33 Å
Li ×1 at 0.5817 0.3890 0.7636; neighbours 3 O at 1.98–2.07 Å, 1 F at 2.16 Å
Li ×1 at 0.2281 0.6428 0.7520; neighbours 1 F at 1.90 Å, 3 O at 1.93–2.19 Å
Li ×1 at 0.7746 0.3589 0.2546; neighbours 4 O at 1.97–2.13 Å
Li ×1 at 0.7100 0.4925 0.0015; neighbours 1 F at 1.80 Å, 3 O at 1.82–1.86 Å
Li ×1 at 0.2606 0.4823 0.4976; neighbours 1 F at 1.87 Å, 3 O at 1.88–1.91 Å
Li ×1 at 0.7713 0.5549 0.4954; neighbours 3 O at 1.86–1.96 Å, 1 F at 1.90 Å
Li ×1 at 0.2104 0.4633 0.9964; neighbours 3 O at 1.88–1.93 Å, 1 F at 1.96 Å
Li ×1 at 0.2841 0.9677 0.5555; neighbours 4 O at 1.90–2.28 Å
Li ×1 at 0.7959 0.9639 0.0408; neighbours 3 O at 1.93–2.03 Å, 1 F at 2.13 Å
Li ×1 at 0.3700 0.0116 0.9473; neighbours 1 F at 1.93 Å, 4 O at 1.98–2.28 Å
Li ×1 at 0.6791 0.0241 0.4346; neighbours 3 O at 1.87–2.02 Å
V ×1 at 0.1732 0.0037 0.2601; neighbours 4 O at 1.89–1.99 Å, 1 F at 2.15 Å
V ×1 at 0.8201 0.9933 0.7574; neighbours 4 O at 1.87–2.00 Å, 1 F at 2.23 Å
O ×1 at 0.5502 0.6860 0.8855; neighbours 6 Li at 1.86–2.28 Å, 1 V at 2.00 Å
O ×1 at 0.4339 0.2542 0.4154; neighbours 6 Li at 1.86–2.33 Å, 1 V at 1.99 Å
O ×1 at 0.5918 0.7806 0.5936; neighbours 5 Li at 1.90–2.19 Å, 1 V at 1.93 Å
O ×1 at 0.3980 0.2988 0.1266; neighbours 5 Li at 1.85–2.21 Å, 1 V at 1.94 Å
O ×1 at 0.1155 0.6681 0.3650; neighbours 5 Li at 1.89–2.28 Å, 1 V at 1.93 Å
O ×1 at 0.8232 0.2520 0.9024; neighbours 5 Li at 1.82–2.07 Å, 1 V at 1.91 Å
O ×1 at 0.2193 0.0158 0.7513; neighbours 1 V at 1.87 Å, 4 Li at 1.90–1.99 Å
O ×1 at 0.7702 0.9799 0.2453; neighbours 4 Li at 1.87–1.99 Å, 1 V at 1.89 Å
F ×1 at 0.0751 0.7420 0.0722; neighbours 4 Li at 1.80–2.13 Å, 1 V at 2.15 Å
F ×1 at 0.9353 0.3782 0.6260; neighbours 4 Li at 1.87–2.16 Å, 1 V at 2.23 Å
Volume 107.0 Å³ per formula unit, formation energy -2.296 eV/atom


Relaxed crystal structures (±0.7 kcal/mol per atom)

LiV4O5F7
Space group P1 (No. 1), 17 atoms in the conventional cell
Cell: a = 5.116 Å, b = 5.346 Å, c = 7.277 Å, α = 85.45 °, β = 89.29 °, γ = 89.45 °
Li ×1 at 0.0197 0.5959 0.2634; neighbours 1 F at 1.86 Å, 4 O at 2.01–2.38 Å
V ×1 at 0.0300 0.9503 0.5017; neighbours 3 O at 1.64–2.34 Å, 3 F at 1.95–1.98 Å
V ×1 at 0.0263 0.0515 0.0029; neighbours 3 O at 1.63–2.35 Å, 3 F at 1.95–1.99 Å
V ×1 at 0.5262 0.5246 0.0018; neighbours 2 O at 1.61–2.12 Å, 4 F at 1.90–1.97 Å
V ×1 at 0.5325 0.4666 0.4972; neighbours 2 O at 1.62–2.16 Å, 4 F at 1.89–1.97 Å
O ×1 at 0.0745 0.9710 0.2502; neighbours 2 V at 1.84 Å, 1 Li at 2.02 Å
O ×1 at 0.1914 0.3080 0.9580; neighbours 2 V at 1.63–2.12 Å
O ×1 at 0.1895 0.6880 0.5530; neighbours 2 V at 1.64–2.16 Å, 1 Li at 2.38 Å
O ×1 at 0.7798 0.6830 0.0509; neighbours 2 V at 1.61–2.35 Å, 1 Li at 2.01 Å
O ×1 at 0.7950 0.3238 0.4346; neighbours 2 V at 1.62–2.34 Å, 1 Li at 2.17 Å
F ×1 at 0.3016 0.1904 0.5494; neighbours 2 V at 1.91–1.95 Å
F ×1 at 0.2889 0.7995 0.9427; neighbours 2 V at 1.92–1.96 Å
F ×1 at 0.3707 0.5015 0.2520; neighbours 1 Li at 1.86 Å, 2 V at 1.97 Å
F ×1 at 0.6051 0.4869 0.7499; neighbours 2 V at 1.89 Å
F ×1 at 0.6851 0.1989 0.0559; neighbours 2 V at 1.93–1.95 Å
F ×1 at 0.6890 0.7963 0.4555; neighbours 2 V at 1.94–1.98 Å
F ×1 at 0.8956 0.0120 0.7500; neighbours 2 V at 1.98–1.99 Å
Volume 198.4 Å³ per formula unit, formation energy -1083 kcal/mol

Li2VO2F
Space group P1 (No. 1), 24 atoms in the conventional cell
Cell: a = 2.930 Å, b = 7.792 Å, c = 10.135 Å, α = 109.22 °, β = 90.05 °, γ = 100.81 °
Li ×1 at 0.9266 0.8491 0.3030; neighbours 4 F at 1.93–2.19 Å, 2 O at 2.17–2.24 Å
Li ×1 at 0.9292 0.8601 0.8073; neighbours 4 O at 1.86–2.33 Å, 2 F at 2.07 Å
Li ×1 at 0.5635 0.1261 0.9610; neighbours 5 O at 1.87–2.47 Å, 1 F at 2.12 Å
Li ×1 at 0.5778 0.1548 0.4556; neighbours 3 F at 1.96–2.06 Å, 3 O at 2.14–2.17 Å
Li ×1 at 0.0744 0.1508 0.7031; neighbours 3 F at 1.97–2.00 Å, 3 O at 2.18–2.31 Å
Li ×1 at 0.4194 0.8410 0.5489; neighbours 3 F at 1.91–2.05 Å, 3 O at 2.14–2.25 Å
Li ×1 at 0.4348 0.8710 0.0248; neighbours 3 O at 1.82–2.16 Å, 1 F at 2.25 Å
Li ×1 at 0.0632 0.1260 0.1881; neighbours 4 O at 1.85–2.40 Å, 2 F at 2.06 Å
V ×1 at 0.7477 0.4978 0.8682; neighbours 5 O at 1.98 Å, 1 F at 2.15 Å
V ×1 at 0.7423 0.4953 0.3785; neighbours 6 O at 1.98–2.06 Å, 2 V at 2.84–2.87 Å
V ×1 at 0.2477 0.4978 0.6234; neighbours 6 O at 1.99–2.04 Å, 1 V at 2.87 Å
V ×1 at 0.2533 0.4771 0.1312; neighbours 4 O at 1.89–1.98 Å, 2 F at 2.11 Å, 1 V at 2.84 Å
O ×1 at 0.6662 0.3402 0.1743; neighbours 3 V at 1.89–2.01 Å, 3 Li at 2.23 Å
O ×1 at 0.6636 0.3420 0.6668; neighbours 3 V at 1.99–2.04 Å, 3 Li at 2.14–2.20 Å
O ×1 at 0.8322 0.6520 0.5784; neighbours 3 V at 1.98–2.04 Å, 3 Li at 2.14–2.33 Å
O ×1 at 0.1806 0.3656 0.9263; neighbours 3 V at 1.96–1.98 Å, 3 Li at 2.31–2.47 Å
O ×1 at 0.3228 0.6468 0.8265; neighbours 3 V at 1.98 Å, 3 Li at 2.16–2.25 Å
O ×1 at 0.1770 0.3431 0.4219; neighbours 3 V at 1.99–2.03 Å, 3 Li at 2.15–2.40 Å
O ×1 at 0.3084 0.6457 0.3261; neighbours 3 V at 1.97–2.06 Å, 3 Li at 2.17–2.25 Å
O ×1 at 0.9980 0.9970 0.9973; neighbours 6 Li at 1.82–1.87 Å
F ×1 at 0.8370 0.6505 0.0890; neighbours 3 V at 2.11–2.15 Å, 1 Li at 2.19 Å
F ×1 at 0.5005 0.0018 0.7399; neighbours 6 Li at 1.91–2.12 Å
F ×1 at 0.4968 0.9904 0.2602; neighbours 6 Li at 1.95–2.25 Å
F ×1 at 0.9954 0.9951 0.4999; neighbours 6 Li at 1.93–2.06 Å
Volume 53.5 Å³ per formula unit, formation energy -365 kcal/mol

Li2VOF3
Space group P4_1 (No. 76), 28 atoms in the conventional cell
Cell: a = 5.853 Å, c = 8.331 Å
Li ×4 at 0.7415 0.7580 0.3688; neighbours 3 F at 1.88–1.99 Å, 1 O at 1.93 Å
Li ×4 at 0.7656 0.0084 0.7537; neighbours 5 F at 1.94–2.15 Å, 1 O at 2.05 Å
V ×4 at 0.5061 0.7496 0.0137; neighbours 2 O at 1.84–1.91 Å, 4 F at 1.99–2.08 Å
O ×4 at 0.5252 0.2612 0.7335; neighbours 2 V at 1.84–1.91 Å, 2 Li at 1.93–2.05 Å
F ×4 at 0.5119 0.7529 0.7635; neighbours 2 Li at 1.99–2.11 Å, 2 V at 2.06–2.08 Å
F ×4 at 0.7481 0.9898 0.9954; neighbours 3 Li at 1.88–2.02 Å, 1 V at 2.00 Å
F ×4 at 0.7471 0.0241 0.4964; neighbours 3 Li at 1.89–2.15 Å, 1 V at 1.99 Å
Volume 71.4 Å³ per formula unit, formation energy -482 kcal/mol
Same arrangement of atoms: Li2CoOF3, Li2FeOF3, Li2MnOF3